Crystal structures (computed, ±0.7 kcal/mol per atom)

Zn4SO14
Space group P1 (No. 1), 38 atoms in the conventional cell
Cell: a = 8.010 Å, b = 8.655 Å, c = 9.227 Å, α = 88.03 °, β = 74.92 °, γ = 63.80 °
Zn ×1 at 0.8055 0.1348 0.1618
Zn ×1 at 0.8180 0.1191 0.8088
Zn ×1 at 0.2579 0.0354 0.9237
Zn ×1 at 0.6717 0.8711 0.0088
Zn ×1 at 0.4903 0.3417 0.0387
Zn ×1 at 0.3259 0.7412 0.1389
Zn ×1 at 0.1675 0.6096 0.8908
Zn ×1 at 0.8569 0.4703 0.9829
S ×1 at 0.5546 0.5124 0.3088
S ×1 at 0.4144 0.2332 0.7593
O ×1 at 0.5598 0.3508 0.2389
O ×1 at 0.3207 0.4071 0.7141
O ×1 at 0.6708 0.5699 0.1854
O ×1 at 0.3418 0.1169 0.7169
O ×1 at 0.6311 0.4691 0.4354
O ×1 at 0.6276 0.1556 0.6974
O ×1 at 0.9974 0.2265 0.0490
O ×1 at 0.9318 0.7395 0.5602
O ×1 at 0.0328 0.8835 0.1890
O ×1 at 0.0899 0.9681 0.8137
O ×1 at 0.5276 0.9824 0.3403
O ×1 at 0.6329 0.6288 0.7474
O ×1 at 0.0760 0.3976 0.2079
O ×1 at 0.9028 0.6621 0.9383
O ×1 at 0.6982 0.0858 0.0156
O ×1 at 0.4211 0.8921 0.0343
O ×1 at 0.3309 0.5696 0.0133
O ×1 at 0.7538 0.3597 0.8710
O ×1 at 0.0735 0.2602 0.2029
O ×1 at 0.9321 0.6682 0.4500
O ×1 at 0.9387 0.0024 0.3098
O ×1 at 0.1391 0.8129 0.7498
O ×1 at 0.5150 0.8872 0.4365
O ×1 at 0.6681 0.4799 0.7297
O ×1 at 0.0737 0.2924 0.5274
O ×1 at 0.0333 0.1730 0.5358
O ×1 at 0.3539 0.6477 0.3394
O ×1 at 0.3629 0.2419 0.9281
Volume 275.9 Å³ per formula unit, formation energy -391 kcal/mol

ZnSO4
Space group I-4 (No. 82), 12 atoms in the conventional cell
Cell: a = 4.865 Å, c = 7.485 Å
Zn ×2 at 0.0000 0.5000 0.7500
S ×2 at 0.5000 0.5000 0.0000
O ×8 at 0.6995 0.3499 0.8893
Volume 88.6 Å³ per formula unit, formation energy -235 kcal/mol
Same arrangement of atoms: GaPO4

ZrSO
Space group P4/nmm (No. 129), 6 atoms in the conventional cell, origin choice 2
Cell: a = 3.572 Å, c = 6.338 Å
Zr ×2 at 0.7500 0.7500 0.8033
S ×2 at 0.2500 0.2500 0.6283
O ×2 at 0.7500 0.2500 0.0000
Volume 40.4 Å³ per formula unit, formation energy -195 kcal/mol
Same arrangement of atoms: BiOF

Zr2S3O18
Space group C2/c (No. 15), 92 atoms in the conventional cell
Cell: a = 13.241 Å, b = 6.335 Å, c = 16.195 Å, β = 91.83 °
Zr ×8 at 0.8961 0.0085 0.5626
S ×4 at 0.5000 0.6566 0.7500
S ×8 at 0.8005 0.4959 0.5846
O ×8 at 0.9440 0.8879 0.4426
O ×8 at 0.9455 0.0184 0.6914
O ×8 at 0.9331 0.3097 0.7892
O ×8 at 0.8537 0.7005 0.5942
O ×8 at 0.8816 0.3365 0.5756
O ×8 at 0.7444 0.5001 0.5030
O ×8 at 0.7373 0.4511 0.6517
O ×8 at 0.5540 0.3905 0.5593
O ×8 at 0.7527 0.0414 0.6540
Volume 339.4 Å³ per formula unit, formation energy -735 kcal/mol

ZrS2O13
Space group P-1 (No. 2), 32 atoms in the conventional cell
Cell: a = 7.840 Å, b = 7.957 Å, c = 8.735 Å, α = 86.08 °, β = 70.61 °, γ = 63.28 °
Zr ×2 at 0.2426 0.0371 0.7610
S ×2 at 0.2634 0.0397 0.4389
S ×2 at 0.7340 0.1680 0.9720
O ×2 at 0.7856 0.5651 0.7336
O ×2 at 0.2837 0.7757 0.8591
O ×2 at 0.2063 0.2005 0.5573
O ×2 at 0.2984 0.8810 0.5482
O ×2 at 0.7668 0.4557 0.6479
O ×2 at 0.1765 0.3563 0.8548
O ×2 at 0.6297 0.5311 0.5847
O ×2 at 0.1190 0.0704 0.3646
O ×2 at 0.5348 0.0012 0.6853
O ×2 at 0.7582 0.9706 0.9933
O ×2 at 0.9310 0.1554 0.8587
O ×2 at 0.5708 0.2892 0.9202
O ×2 at 0.2104 0.4736 0.7735
Volume 228.5 Å³ per formula unit, formation energy -484 kcal/mol

ZrS2O12
Space group P1 (No. 1), 30 atoms in the conventional cell
Cell: a = 5.064 Å, b = 5.117 Å, c = 19.861 Å, α = 93.73 °, β = 90.56 °, γ = 118.96 °
Zr ×1 at 0.6898 0.8028 0.0195
Zr ×1 at 0.4962 0.5317 0.4884
S ×1 at 0.1065 0.5857 0.3962
S ×1 at 0.8486 0.2175 0.5781
S ×1 at 0.0414 0.4957 0.1085
S ×1 at 0.3381 0.1099 0.9303
O ×1 at 0.3233 0.0858 0.8595
O ×1 at 0.9700 0.1919 0.0784
O ×1 at 0.8399 0.2090 0.6485
O ×1 at 0.3613 0.8280 0.4410
O ×1 at 0.0502 0.8929 0.9600
O ×1 at 0.0562 0.5200 0.1793
O ×1 at 0.1504 0.4323 0.5545
O ×1 at 0.1181 0.6299 0.3272
O ×1 at 0.5746 0.0512 0.9603
O ×1 at 0.3294 0.7120 0.0788
O ×1 at 0.6261 0.2951 0.5486
O ×1 at 0.8181 0.5500 0.4248
O ×1 at 0.4090 0.4134 0.9604
O ×1 at 0.8053 0.5547 0.0785
O ×1 at 0.7773 0.9203 0.5420
O ×1 at 0.1375 0.3179 0.4144
O ×1 at 0.5359 0.5992 0.7555
O ×1 at 0.3958 0.1938 0.2068
O ×1 at 0.1998 0.9311 0.7177
O ×1 at 0.7695 0.9386 0.2842
O ×1 at 0.6429 0.7261 0.8102
O ×1 at 0.4261 0.2544 0.2670
O ×1 at 0.1778 0.8844 0.6572
O ×1 at 0.7350 0.8746 0.2242
Volume 224.4 Å³ per formula unit, formation energy -529 kcal/mol

ZrSO9
Space group P-1 (No. 2), 44 atoms in the conventional cell
Cell: a = 6.571 Å, b = 7.625 Å, c = 15.208 Å, α = 89.79 °, β = 89.99 °, γ = 64.50 °
Zr ×2 at 0.8935 0.2126 0.5116
Zr ×2 at 0.6072 0.7865 0.0116
S ×2 at 0.3137 0.3728 0.5121
S ×2 at 0.1869 0.6262 0.0122
O ×2 at 0.1974 0.2463 0.5185
O ×2 at 0.3033 0.7526 0.0186
O ×2 at 0.5561 0.2451 0.5188
O ×2 at 0.9446 0.7538 0.0189
O ×2 at 0.2405 0.5204 0.5816
O ×2 at 0.2608 0.4773 0.0816
O ×2 at 0.2593 0.4828 0.4287
O ×2 at 0.2405 0.5179 0.9288
O ×2 at 0.9960 0.9499 0.8391
O ×2 at 0.5030 0.0519 0.3393
O ×2 at 0.1129 0.9795 0.7854
O ×2 at 0.3870 0.0219 0.2854
O ×2 at 0.5690 0.3936 0.7485
O ×2 at 0.9291 0.6074 0.2471
O ×2 at 0.9897 0.0228 0.4173
O ×2 at 0.5102 0.9778 0.9172
O ×2 at 0.9753 0.5694 0.7508
O ×2 at 0.5232 0.4330 0.2512
Volume 171.9 Å³ per formula unit, formation energy -385 kcal/mol

ZrS2O13
Space group P-1 (No. 2), 32 atoms in the conventional cell
Cell: a = 6.394 Å, b = 8.564 Å, c = 8.587 Å, α = 72.94 °, β = 83.75 °, γ = 89.75 °
Zr ×2 at 0.2251 0.2166 0.6050
S ×2 at 0.2302 0.4082 0.8298
S ×2 at 0.2723 0.9246 0.4091
O ×2 at 0.3193 0.0500 0.2579
O ×2 at 0.4537 0.8181 0.4539
O ×2 at 0.0983 0.8130 0.4034
O ×2 at 0.2105 0.9898 0.5497
O ×2 at 0.2172 0.4510 0.4413
O ×2 at 0.4102 0.3509 0.7412
O ×2 at 0.2440 0.3766 0.0063
O ×2 at 0.0488 0.3253 0.7923
O ×2 at 0.2167 0.5866 0.7861
O ×2 at 0.2747 0.8720 0.8769
O ×2 at 0.2370 0.3459 0.3541
O ×2 at 0.2382 0.0246 0.8680
O ×2 at 0.3162 0.7859 0.0109
Volume 223.3 Å³ per formula unit, formation energy -441 kcal/mol